## Crystal structure (computed, from a machine-learned potential, ±6 kJ/mol per atom)

PuSn3
Space group Pm-3m (No. 221), 4 atoms in the conventional cell
Cell: a = 4.605 Å
Pu ×1 at 0.0000 0.0000 0.0000; neighbours 12 Sn at 3.26 Å, 6 Pu at 4.60 Å
Sn ×3 at 0.0000 0.5000 0.5000; neighbours 8 Sn at 3.26 Å, 4 Pu at 3.26 Å
Volume 97.6 Å³ per formula unit, formation energy -200 kJ/mol
Same arrangement of atoms: PmRh3, YGa3, LuTl3, ScAl3